## Crystal structure (calculated, from a machine-learned potential, ±0.03 eV/atom)

CaInHfNbO6
Space group F-43m (No. 216), 40 atoms in the conventional cell
Cell: a = 8.098 Å
Ca ×4; neighbours 12 O at 2.86 Å
Hf ×4; neighbours 6 O at 2.07 Å
Nb ×4; neighbours 6 O at 1.98 Å
In ×4; neighbours 12 O at 2.86 Å
O ×24; neighbours 1 Nb at 1.98 Å, 1 Hf at 2.07 Å, 2 In at 2.86 Å, 2 Ca at 2.86 Å
Volume 132.8 Å³ per formula unit, formation energy -2.867 eV/atom